## Polymorphs of Ba2MgTiO4 (calculated, ±1.2 kcal/mol)

a) Pm, 156.7 Å³ per formula unit, relative energy 0.4 kcal/mol; a = 3.640 Å, b = 3.913 Å, c = 11.140 Å, β = 99.1 °
   Ba (0.734, 0.500, 0.957): 6 O at 2.73–3.55 Å
   Ba (0.516, 0.000, 0.543): 6 O at 2.75–3.49 Å
   Mg (0.344, 0.000, 0.187): 5 O at 1.95–2.05 Å
   Ti (0.906, 0.500, 0.314): 5 O at 1.86–2.02 Å
   O (0.886, 0.000, 0.272): 2 Ti at 2.01 Å, 2 Mg at 2.05 Å, 2 Ba at 3.49 Å
   O (0.259, 0.000, 0.010): 1 Mg at 1.95 Å, 4 Ba at 2.73 Å
   O (0.988, 0.500, 0.483): 1 Ti at 1.86 Å, 4 Ba at 2.75 Å
   O (0.367, 0.500, 0.234): 2 Ti at 2.02 Å, 2 Mg at 2.03 Å, 2 Ba at 3.55 Å

b) P4mm, 156.0 Å³ per formula unit, relative energy 0.0 kcal/mol; a = 3.782 Å, c = 10.910 Å
   Ba (0.000, 0.000, 0.058): 4 O at 2.74 Å
   Ba (0.500, 0.500, 0.464): 4 O at 2.76 Å
   Mg (0.500, 0.500, 0.827): 5 O at 1.95–2.03 Å
   Ti (0.000, 0.000, 0.698): 5 O at 1.86–2.01 Å
   O (0.500, 0.000, 0.760): 2 Ti at 2.01 Å, 2 Mg at 2.03 Å
   O (0.500, 0.500, 0.006): 1 Mg at 1.95 Å, 4 Ba at 2.74 Å
   O (0.000, 0.000, 0.527): 1 Ti at 1.86 Å, 4 Ba at 2.76 Å

c) Pmmm, 165.5 Å³ per formula unit, relative energy 19.2 kcal/mol; a = 3.904 Å, b = 3.930 Å, c = 10.787 Å
   Ba (0.500, 0.000, 0.181): 8 O at 2.76 Å
   Mg (0.500, 0.500, 0.500): no near neighbours
   Ti (0.000, 0.500, 0.000): 6 O at 1.95–1.97 Å
   O (0.000, 0.000, 0.000): 2 Ti at 1.96 Å, 4 Ba at 2.76 Å
   O (0.000, 0.500, 0.182): 1 Ti at 1.97 Å, 4 Ba at 2.77 Å
   O (0.500, 0.500, 0.000): 2 Ti at 1.95 Å, 4 Ba at 2.77 Å


## Polymorphs of Ba2MgTl (±0.6 kcal/mol)

a) Fm-3m, 151.4 Å³ per formula unit, energy above the lowest 0.2 kcal/mol
   Ba: 4 Mg at 3.66 Å, 4 Tl at 3.66 Å, 6 Ba at 4.23 Å
   Mg: 8 Ba at 3.66 Å
   Tl: 8 Ba at 3.66 Å
b) Pm, 151.7 Å³ per formula unit, energy above the lowest 0.0 kcal/mol
   Ba: 4 Mg at 3.65–3.68 Å, 4 Tl at 3.66 Å, 6 Ba at 4.20–4.29 Å
   Ba: 4 Tl at 3.65–3.68 Å, 4 Mg at 3.66 Å, 6 Ba at 4.20–4.29 Å
   Mg: 8 Ba at 3.65–3.68 Å
   Tl: 8 Ba at 3.65–3.68 Å